# Polymorphs of Li3Fe8B8O24 (computed, ±7 kcal/mol)

a) P1, 454.9 Å³ per formula unit, relative energy 9.7 kcal/mol; a = 5.193 Å, b = 8.903 Å, c = 11.038 Å, α = 113.2 °, β = 102.8 °, γ = 90.4 °
   Li: 4 O at 1.90–2.11 Å
   Fe: 5 O at 1.83–2.20 Å
   B: 3 O at 1.32–1.41 Å
   O: 1 B at 1.32–1.41 Å, 1 to 2 Fe at 1.83–2.20 Å, 0 to 2 Li at 1.90–2.11 Å

b) P1, 457.9 Å³ per formula unit, relative energy 0.0 kcal/mol; a = 5.166 Å, b = 5.192 Å, c = 19.663 Å, α = 89.4 °, β = 89.5 °, γ = 60.3 °
   Li: 4 O at 1.86–2.06 Å
   Fe: 5 O at 1.85–2.14 Å
   B: 3 O at 1.34–1.40 Å
   O: 1 B at 1.34–1.40 Å, 1 to 2 Fe at 1.85–2.14 Å, 0 to 1 Li at 1.86–2.06 Å

c) P1, 455.7 Å³ per formula unit, relative energy 5.8 kcal/mol; a = 5.114 Å, b = 8.987 Å, c = 11.153 Å, α = 66.4 °, β = 76.9 °, γ = 89.6 °
   Li: 4 to 5 O at 1.91–2.38 Å
   Fe: 5 O at 1.82–2.22 Å
   B: 3 O at 1.34–1.41 Å
   O: 1 B at 1.34–1.41 Å, 1 to 2 Fe at 1.82–2.22 Å, 0 to 2 Li at 1.91–2.38 Å

d) P1, 458.9 Å³ per formula unit, relative energy 3.6 kcal/mol; a = 5.181 Å, b = 8.949 Å, c = 9.902 Å, α = 91.0 °, β = 90.4 °, γ = 90.3 °
   Li: 4 O at 1.85–2.19 Å
   Fe: 5 O at 1.83–2.17 Å
   B: 3 O at 1.34–1.41 Å
   O: 1 B at 1.34–1.41 Å, 1 to 2 Fe at 1.83–2.17 Å, 0 to 1 Li at 1.85–2.19 Å

e) P1, 459.5 Å³ per formula unit, relative energy 1.9 kcal/mol; a = 5.166 Å, b = 8.931 Å, c = 9.959 Å, α = 90.3 °, β = 90.3 °, γ = 90.1 °
   Li: 4 to 5 O at 1.91–2.38 Å
   Fe: 5 O at 1.83–2.17 Å
   B: 3 O at 1.34–1.41 Å
   O: 1 B at 1.34–1.41 Å, 1 to 2 Fe at 1.83–2.17 Å, 0 to 2 Li at 1.91–2.38 Å

f) P1, 452.8 Å³ per formula unit, relative energy 4.7 kcal/mol; a = 5.147 Å, b = 8.850 Å, c = 9.942 Å, α = 90.4 °, β = 90.0 °, γ = 90.1 °
   Li: 4 to 5 O at 1.85–2.26 Å
   Fe: 5 O at 1.83–2.34 Å
   B: 3 O at 1.34–1.40 Å
   O: 1 B at 1.34–1.40 Å, 1 to 2 Fe at 1.83–2.34 Å, 0 to 1 Li at 1.85–2.26 Å

g) P1, 456.6 Å³ per formula unit, relative energy 8.0 kcal/mol; a = 5.148 Å, b = 8.940 Å, c = 11.153 Å, α = 113.5 °, β = 102.6 °, γ = 90.8 °
   Li: 4 O at 1.89–2.12 Å
   Fe: 5 O at 1.82–2.18 Å
   B: 3 O at 1.34–1.41 Å
   O: 1 B at 1.34–1.41 Å, 0 to 2 Li at 1.89–2.12 Å, 1 to 2 Fe at 1.82–2.18 Å

h) P1, 459.0 Å³ per formula unit, relative energy 4.6 kcal/mol; a = 5.126 Å, b = 5.175 Å, c = 19.878 Å, α = 89.9 °, β = 90.0 °, γ = 60.5 °
   Li: 4 O at 1.88–2.15 Å
   Fe: 5 O at 1.83–2.20 Å
   B: 3 O at 1.34–1.40 Å
   O: 1 B at 1.34–1.40 Å, 1 to 2 Fe at 1.83–2.20 Å, 0 to 2 Li at 1.88–2.15 Å

* * *

# Polymorphs of Li3Fe9O5F11 (±18 kJ/mol)

1) P1, 310.9 Å³ per formula unit, energy above the lowest 16.7 kJ/mol; a = 5.940 Å, b = 5.952 Å, c = 9.782 Å, α = 80.3 °, β = 80.7 °, γ = 66.5 °
   Li: 4 to 5 F at 1.89–2.26 Å, 1 O at 1.92–2.09 Å
   Fe: 1 to 3 O at 1.88–2.39 Å, 2 to 5 F at 1.97–2.35 Å
   O: 3 to 4 Fe at 1.88–2.39 Å, 0 to 1 Li at 1.92–2.09 Å
   F: 2 to 3 Fe at 1.97–2.35 Å, 0 to 2 Li at 1.89–2.26 Å
2) P1, 311.1 Å³ per formula unit, energy above the lowest 0.0 kJ/mol; a = 5.865 Å, b = 6.015 Å, c = 10.071 Å, α = 80.4 °, β = 81.6 °, γ = 63.0 °
   Li: 5 F at 1.88–2.24 Å, 0 to 1 O at 2.08–2.39 Å
   Fe: 1 to 4 O at 1.88–2.27 Å, 2 to 5 F at 1.96–2.32 Å
   O: 3 to 5 Fe at 1.88–2.27 Å, 0 to 2 Li at 2.08–2.39 Å
   F: 1 to 4 Fe at 1.96–2.32 Å, 0 to 3 Li at 1.88–2.24 Å
3) P1, 306.5 Å³ per formula unit, energy above the lowest 0.5 kJ/mol; a = 6.022 Å, b = 6.098 Å, c = 9.999 Å, α = 75.0 °, β = 74.0 °, γ = 61.5 °
   Li: 3 to 4 F at 1.82–2.07 Å, 0 to 3 O at 2.01–2.10 Å
   Fe: 1 to 5 O at 1.97–2.24 Å, 1 to 5 F at 1.95–2.42 Å
   O: 4 to 6 Fe at 1.97–2.24 Å, 0 to 1 Li at 2.01–2.10 Å
   F: 1 Li at 1.82–2.07 Å, 2 to 4 Fe at 1.95–2.42 Å